# Crystal structures of BaMgCuYCrO5 (calculated, from a machine-learned potential, ±7 meV/atom)

A) Cm, 146.1 Å³ per formula unit, relative energy 266 meV/atom; a = 18.828 Å, b = 3.926 Å, c = 3.953 Å, β = 90.2 °
   Ba: 6 O at 2.57–2.92 Å
   Y: 8 O at 2.27–2.62 Å
   Mg: 3 O at 1.94–2.05 Å
   Cr: 4 O at 1.97–2.01 Å
   Cu: 4 O at 1.98 Å
   O: 0 to 2 Mg at 1.94–2.05 Å, 0 to 2 Cr at 1.97–2.01 Å, 0 to 2 Y at 2.27–2.62 Å, 0 to 2 Cu at 1.98 Å, 0 to 2 Ba at 2.57–2.92 Å
B) Amm2, 139.8 Å³ per formula unit, relative energy 0 meV/atom; a = 3.571 Å, b = 4.096 Å, c = 19.117 Å
   Ba: 8 O at 2.72–3.04 Å
   Y: 6 O at 2.15–2.36 Å
   Mg: 5 O at 1.94–2.05 Å
   Cr: 4 O at 1.98–2.05 Å
   Cu: 3 O at 2.04–2.10 Å
   O: 0 to 2 Mg at 1.94–2.05 Å, 0 to 2 Cr at 1.98–2.05 Å, 0 to 4 Ba at 2.72–3.04 Å, 0 to 2 Y at 2.15–2.36 Å, 0 to 2 Cu at 2.04–2.10 Å
C) Pmm2, 142.4 Å³ per formula unit, relative energy 356 meV/atom; a = 3.702 Å, b = 4.255 Å, c = 9.043 Å
   Ba: 8 O at 2.62–3.20 Å
   Y: 8 O at 2.26–3.04 Å
   Mg: 3 O at 1.97–2.10 Å
   Cr: 4 O at 1.89–2.13 Å
   Cu: 4 O at 1.85–2.18 Å
   O: 0 to 2 Cr at 1.89–2.13 Å, 0 to 4 Ba at 2.62–3.20 Å, 0 to 2 Y at 2.26–3.04 Å, 0 to 2 Cu at 1.85–2.18 Å, 0 to 2 Mg at 1.97–2.10 Å